Relaxed crystal structures (computed, ±0.03 eV per atom)

### Sr3Ca5Mn8O23
Space group P1 (No. 1), 156 atoms in the conventional cell
Cell: a = 10.668 Å, b = 10.675 Å, c = 15.075 Å, α = 90.14 °, β = 90.10 °, γ = 90.62 °
Sr: neighbours 8 to 12 O at 2.39–3.32 Å
Ca: neighbours 9 to 12 O at 2.27–3.15 Å
Mn: neighbours 4 to 6 O at 1.75–2.17 Å
O: neighbours 2 Mn at 1.75–2.17 Å, 0 to 4 Ca at 2.27–3.15 Å, 0 to 3 Sr at 2.39–3.32 Å
Volume 429.1 Å³ per formula unit, formation energy -98.62 eV per formula unit

### SrCa3Mn4O12
Space group Pm (No. 6), 20 atoms in the conventional cell
Cell: a = 5.283 Å, b = 7.472 Å, c = 5.286 Å, β = 90.05 °
Sr ×1 at 0.5036 0.0000 0.5209
Ca ×1 at 0.0039 0.5000 0.9701
Ca ×1 at 0.4941 0.5000 0.4644
Ca ×1 at 0.9947 0.0000 0.0326
Mn ×2 at 0.5006 0.2524 0.9975
Mn ×2 at 0.9988 0.2526 0.4999
O ×2 at 0.2856 0.2853 0.7159
O ×2 at 0.7890 0.2174 0.7890
O ×2 at 0.2173 0.7132 0.2177
O ×2 at 0.7204 0.7710 0.2802
O ×1 at 0.9329 0.5000 0.5195
O ×1 at 0.4358 0.0000 0.0033
O ×1 at 0.5654 0.5000 0.0041
O ×1 at 0.0461 0.0000 0.4849
Volume 208.7 Å³ per formula unit, formation energy -50.50 eV per formula unit

### SrCa3Mn4O11
Space group Pmma (No. 51), 38 atoms in the conventional cell
Cell: a = 7.637 Å, b = 7.471 Å, c = 7.474 Å
Sr ×2 at 0.5000 0.5000 0.5000
Ca ×2 at 0.5000 0.0000 0.5000
Ca ×2 at 0.5000 0.5000 0.0000
Ca ×2 at 0.5000 0.0000 0.0000
Mn ×4 at 0.7500 0.7587 0.7565
Mn ×4 at 0.7500 0.7456 0.2456
O ×2 at 0.7500 0.0000 0.8070
O ×2 at 0.7500 0.5000 0.2924
O ×2 at 0.7500 0.0000 0.2059
O ×8 at 0.5024 0.7374 0.7549
O ×4 at 0.7500 0.7820 0.5024
O ×4 at 0.7500 0.6918 0.9974
Volume 213.2 Å³ per formula unit, formation energy -47.86 eV per formula unit